# Mixtures of solids and their lowest-energy products at 0 K (calculated)

HgF2 + YF3: no products of lower energy found
LuI3 + KI: no products of lower energy found
RhI3 + Tb = Rh + TbI3   -108 ± 2 kcal/mol
CaCl2 + AsCl3: no products of lower energy found

* * *

6 NbCl5 + 6 Ta = Nb3Cl7 + Nb3Cl8 + 3 Ta2Cl5
Formation energies (eV): NbCl5 -8.3926; Ta 0.0000; Nb3Cl7 -14.7665; Nb3Cl8 -16.7275; Ta2Cl5 -10.4293.
ΔE = 1×(-14.7665) + 1×(-16.7275) + 3×(-10.4293) − 6×(-8.3926) − 6×(0.0000) ≈ -12.43 ± 0.8 eV

PdTe + 2 K = Pd + K2Te
Formation energies (eV): PdTe -0.78; K 0.00; Pd 0.00; K2Te -3.56.
ΔE = 1×(0.00) + 1×(-3.56) − 1×(-0.78) − 2×(0.00) = -2.78 ± 0.15 eV

3 PtSe2 + 4 La = 3 Pt + 2 La2Se3
Formation energies (eV): PtSe2 -1.18; La 0.00; Pt 0.00; La2Se3 -11.52.
ΔE = 3×(0.00) + 2×(-11.52) − 3×(-1.18) − 4×(0.00) = -19.50 ± 0.5 eV

* * *

2 PbSe + 3 Ni = Ni3Pb2Se2   -4 ± 6 kcal/mol
Er2O3 + SrO = SrEr2O4   -4 ± 3 kcal/mol
SrCl2 + TlCl3: no products of lower energy found
SnI4 + BI3: no products of lower energy found
FeCl3 + NiCl2: no products of lower energy found
K2S + 3 MnS = K2Mn3S4   -21 ± 5 kcal/mol

* * *

3 SnS2 + 3 P2S3 = P + 2 SnP2S6 + SnPS3   -0.94 ± 0.8 eV
TbF3 + MoF6: no products of lower energy found
LuF3 + 4 Al = AlF3 + LuAl3   -0.03 ± 0.16 eV
2 PbF4 + TcF4 = 2 PbF3 + TcF6   -0.69 ± 0.11 eV